# Bond lengths by coordination number (computed, from a machine-learned potential)

| bond | neighbours | average length, median (Å) | average length, middle 80% (Å) | crystals | example |
| --- | --- | --- | --- | --- | --- |
| Cr–S | 6 | 2.41 | 2.38–2.46 | 348 | CoCr2S4 |
| Mo–S | 6 | 2.43 | 2.41–2.47 | 480 | Mo3WTe2S6 |
| W–S | 6 | 2.43 | 2.41–2.45 | 454 | MgMo3WTe4Se2S2 |

# Lowest-energy products of mixtures of solids, 0 K

Cr2S3 + 3 Y2S3 → 2 Y3CrS6   -5 ± 11 kcal/mol
Pm2S3 + BaS: no products of lower energy found
HfCl4 + TlCl: no products of lower energy found
CrN + Mg3N2: no products of lower energy found
Al2Se3 + NiSe: no products of lower energy found
P2S5 + Ho2S3 → 2 HoPS4   -34 ± 6 kcal/mol
PBr3 + Au: no products of lower energy found
3 PbO + 6 K → 2 KPb + K4PbO3   -126 ± 5 kcal/mol

Cr2S3 + 2 Lu -> 2 Cr + Lu2S3   -164 ± 6 kcal/mol
B2S3 + TcS2: no products of lower energy found
RbI + MgI2: no products of lower energy found
PdS2 + 2 Mg -> Pd + 2 MgS   -138 ± 4 kcal/mol
Eu2S3 + Sm -> 2 EuS + SmS   -108 ± 5 kcal/mol
RbF + 3 TbF3 -> RbTb3F10   -12 ± 2 kcal/mol
Gd2O3 + Ga: no products of lower energy found
ScF3 + Pd: no products of lower energy found
RbCl + Ti: no products of lower energy found
4 CeF4 + Th -> 4 CeF3 + ThF4   -319 ± 10 kcal/mol